Crystal structures of OsO2 (calculated, ±1.9 kJ/mol)

A) P4_2/mnm, 31.6 Å³ per formula unit, energy above the lowest 0.0 kJ/mol
   Os: 6 O at 1.94–2.00 Å
   O: 3 Os at 1.94–2.00 Å

B) Pa-3, 28.9 Å³ per formula unit, energy above the lowest 20.4 kJ/mol
   Os: 6 O at 1.99 Å
   O: 3 Os at 1.99 Å

---

Crystal structures of OsO2F2 (±7 meV/atom)

A) P1, 77.1 Å³ per formula unit, energy above the lowest 0 meV/atom; a = 7.214 Å, b = 9.181 Å, c = 9.724 Å, α = 79.9 °, β = 79.3 °, γ = 80.0 °
   Os: 1 to 4 F at 1.85–2.32 Å, 2 to 4 O at 1.66–2.14 Å
   O: 1 to 2 Os at 1.66–2.14 Å
   F: 1 to 2 Os at 1.85–2.32 Å
B) P-1, 60.4 Å³ per formula unit, energy above the lowest 385 meV/atom; a = 4.550 Å, b = 5.299 Å, c = 5.527 Å, α = 100.5 °, β = 105.7 °, γ = 102.9 °
   Os: 3 F at 1.86–2.26 Å, 2 O at 1.88–1.91 Å, 1 Os at 2.32 Å
   O: 1 O at 1.41 Å, 1 Os at 1.88–1.91 Å
   F: 1 to 2 Os at 1.86–2.26 Å
C) C2/c, 78.7 Å³ per formula unit, energy above the lowest 85 meV/atom; a = 8.601 Å, b = 4.609 Å, c = 8.803 Å, β = 115.6 °
   Os: 2 O at 1.68 Å, 2 F at 1.88 Å
   O: 1 Os at 1.68 Å
   F: 1 Os at 1.88 Å

---

Crystal structures of OsO4 (±3 kJ/mol)

1) C2/c, 76.0 Å³ per formula unit, relative energy 0.0 kJ/mol
   Os: 4 O at 1.70 Å
   O: 1 Os at 1.70 Å
   O: 1 Os at 1.70 Å

2) I-42m, 77.2 Å³ per formula unit, relative energy 2.1 kJ/mol
   Os: 4 O at 1.70 Å
   O: 1 Os at 1.70 Å

---

Crystal structures of OsOF4 (±7 meV/atom)

1) P2_12_12_1, 81.7 Å³ per formula unit, relative energy 1 meV/atom; a = 5.470 Å, b = 9.503 Å, c = 12.570 Å
   Os: 1 O at 1.65 Å, 5 F at 1.85–2.06 Å
   O: 1 Os at 1.65 Å
   F: 1 to 2 Os at 1.85–2.06 Å

2) P2_1/c, 81.3 Å³ per formula unit, relative energy 0 meV/atom; a = 5.254 Å, b = 12.598 Å, c = 5.562 Å, β = 117.9 °
   Os: 1 O at 1.65 Å, 5 F at 1.85–2.06 Å
   O: 1 Os at 1.65 Å
   F: 1 to 2 Os at 1.85–2.06 Å

---

Crystal structures of OsPdAl2 (±0.6 kcal/mol)

1) P4/mmm, 54.1 Å³ per formula unit, energy above the lowest 0.0 kcal/mol; a = 4.193 Å, c = 3.080 Å
   Al (0.000, 0.500, 0.500): 4 Pd at 2.60 Å, 4 Os at 2.60 Å, 4 Al at 2.96 Å
   Os (0.000, 0.000, 0.000): 8 Al at 2.60 Å, 4 Pd at 2.96 Å, 2 Os at 3.08 Å
   Pd (0.500, 0.500, 0.000): 8 Al at 2.60 Å, 4 Os at 2.96 Å, 2 Pd at 3.08 Å

2) Fm-3m, 54.3 Å³ per formula unit, energy above the lowest 6.5 kcal/mol; a = 6.010 Å
   Al (0.750, 0.750, 0.750): 4 Os at 2.60 Å, 4 Pd at 2.60 Å, 6 Al at 3.00 Å
   Os (0.500, 0.500, 0.500): 8 Al at 2.60 Å, 6 Pd at 3.00 Å
   Pd (0.500, 0.000, 0.500): 8 Al at 2.60 Å, 6 Os at 3.00 Å

---

Crystal structures of OsRhAl2

a) Cm, 54.7 Å³ per formula unit, energy above the lowest 17.2 kcal/mol
   Al: 3 Os at 2.57–2.60 Å, 4 Rh at 2.57–2.64 Å, 5 Al at 2.84–2.87 Å
   Al: 3 Rh at 2.57–2.60 Å, 4 Os at 2.58–2.64 Å, 5 Al at 2.84–2.87 Å
   Os: 7 Al at 2.57–2.64 Å, 4 Rh at 2.75–3.36 Å, 2 Os at 2.85 Å
   Rh: 7 Al at 2.57–2.64 Å, 4 Os at 2.75–3.36 Å, 2 Rh at 2.85 Å
b) Fm-3m, 52.9 Å³ per formula unit, energy above the lowest 0.0 kcal/mol
   Al: 4 Rh at 2.58 Å, 4 Os at 2.58 Å, 6 Al at 2.98 Å
   Os: 8 Al at 2.58 Å, 6 Rh at 2.98 Å
   Rh: 8 Al at 2.58 Å, 6 Os at 2.98 Å